Crystal structure (computed, machine-learned potential, ±0.03 eV per atom)

RbMnF4
Space group P2_1/c (No. 14), 24 atoms in the conventional cell
Cell: a = 5.977 Å, b = 7.719 Å, c = 7.765 Å, β = 90.82 °
Rb ×4 at 0.5175 0.2958 0.2530
Mn ×2 at 0.0000 0.0000 0.0000
Mn ×2 at 0.0000 0.0000 0.5000
F ×4 at 0.7157 0.9327 0.9523
F ×4 at 0.7150 0.9454 0.5539
F ×4 at 0.8986 0.2321 0.9986
F ×4 at 0.0821 0.0159 0.7342
Volume 89.6 Å³ per formula unit, formation energy -17.62 eV per formula unit

Crystal structures (±0.03 eV/atom)

### Rb2MnF6
Space group Fm-3m (No. 225), 36 atoms in the conventional cell
Cell: a = 8.391 Å
Rb ×8 at 0.2500 0.7500 0.7500
Mn ×4 at 0.5000 0.0000 0.0000
F ×24 at 0.0000 0.2851 0.0000
Volume 147.7 Å³ per formula unit, formation energy −2.857 eV/atom
Same arrangement of atoms: Ba2RuH6, Rb2SiF6, Na2PtH6, Cs2MnF6

---

### RbMnF3
Space group Pm-3m (No. 221), 5 atoms in the conventional cell
Cell: a = 4.212 Å
Rb ×1 at 0.0000 0.0000 0.0000
Mn ×1 at 0.5000 0.5000 0.5000
F ×3 at 0.5000 0.0000 0.5000
Volume 74.7 Å³ per formula unit, formation energy −3.068 eV/atom
Same arrangement of atoms: RbBiO3, BaNiO3, EuTiO3, KOsO3

---

### Rb2MnF6
Space group P6_3mc (No. 186), 18 atoms in the conventional cell
Cell: a = 5.854 Å, c = 9.508 Å
Rb ×2 at 0.3333 0.6667 0.8742
Rb ×2 at 0.0000 0.0000 0.0993
Mn ×2 at 0.6667 0.3333 0.7563
F ×6 at 0.4776 0.9552 0.1452
F ×6 at 0.8150 0.6300 0.8615
Volume 141.1 Å³ per formula unit, formation energy −2.859 eV/atom
Same arrangement of atoms: K2MnF6, K2SiF6, Rb2GeF6, K2GeF6

---

### MnSb2F12
Space group P-1 (No. 2), 15 atoms in the conventional cell
Cell: a = 5.069 Å, b = 5.507 Å, c = 8.668 Å, α = 74.19 °, β = 89.68 °, γ = 63.01 °
Mn ×1 at 0.5000 0.5000 0.5000
Sb ×2 at 0.7634 0.0119 0.2322
F ×2 at 0.9491 0.2383 0.2108
F ×2 at 0.0292 0.7633 0.1320
F ×2 at 0.4852 0.7756 0.6330
F ×2 at 0.9653 0.2348 0.5687
F ×2 at 0.4216 0.2289 0.6990
F ×2 at 0.5254 0.7648 0.9447
Volume 205.5 Å³ per formula unit, formation energy −2.540 eV/atom

---

### MnSn3F6
Space group P1 (No. 1), 10 atoms in the conventional cell
Cell: a = 5.004 Å, b = 5.338 Å, c = 7.246 Å, α = 102.68 °, β = 109.21 °, γ = 95.39 °
Mn ×1 at 0.0565 0.9371 0.1000
Sn ×1 at 0.9711 0.5013 0.4926
Sn ×1 at 0.5138 0.7891 0.5044
Sn ×1 at 0.4747 0.3790 0.9073
F ×1 at 0.2769 0.7047 0.9588
F ×1 at 0.8537 0.1699 0.2596
F ×1 at 0.9991 0.2382 0.6731
F ×1 at 0.8422 0.6368 0.1703
F ×1 at 0.2963 0.2802 0.1095
F ×1 at 0.7158 0.8635 0.8245
Volume 175.4 Å³ per formula unit, formation energy −2.137 eV/atom

---

### YMnF5
Space group Immm (No. 71), 14 atoms in the conventional cell
Cell: a = 4.173 Å, b = 6.883 Å, c = 8.246 Å
Y ×2 at 0.5000 0.5000 0.0000
Mn ×2 at 0.0000 0.0000 0.0000
F ×4 at 0.5000 0.8147 0.0000
F ×4 at 0.5000 0.5000 0.7368
F ×2 at 0.0000 0.5000 0.0000
Volume 118.4 Å³ per formula unit, formation energy −3.646 eV/atom

---

### ZnMnF4
Space group Cc (No. 9), 24 atoms in the conventional cell
Cell: a = 11.080 Å, b = 5.261 Å, c = 5.096 Å, β = 112.50 °
Mn ×4 at 0.2418 0.7370 0.5091
Zn ×4 at 0.9972 0.2943 0.2417
F ×4 at 0.8973 0.4012 0.8305
F ×4 at 0.1400 0.9303 0.7395
F ×4 at 0.1167 0.5578 0.1332
F ×4 at 0.8638 0.0917 0.3019
Volume 68.6 Å³ per formula unit, formation energy −2.777 eV/atom

---

### ZnMnF6
Space group R-3 (No. 148), 24 atoms in the conventional cell
Cell: a = 4.902 Å, c = 13.253 Å
Mn ×3 at 0.6667 0.3333 0.3333
Zn ×3 at 0.3333 0.6667 0.1667
F ×18 at 0.2867 0.9762 0.0786
Volume 91.9 Å³ per formula unit, formation energy −2.502 eV/atom
Same arrangement of atoms: PdZrF6, CaPtF6, LiMnF6, CaCoF6